## Relaxed crystal structures (calculated, from a machine-learned potential, ±0.03 eV/atom)

### KEuAlBiO6
Space group F-43m (No. 216), 40 atoms in the conventional cell
Cell: a = 7.820 Å
K ×4 at 0.5000 0.0000 0.5000
Eu ×4 at 0.0000 0.0000 0.5000
Al ×4 at 0.7500 0.7500 0.7500
Bi ×4 at 0.7500 0.7500 0.2500
O ×24 at 0.4904 0.7500 0.2500
Volume 119.6 Å³ per formula unit, formation energy -2.175 eV/atom
Same arrangement of atoms: BaSrYbReO6, NaSrNdFeO6, SrEuVWO6, NaBaNdWO6

---

### Li5Ni2Fe3P6O24
Space group P1 (No. 1), 40 atoms in the conventional cell
Cell: a = 8.216 Å, b = 8.237 Å, c = 8.406 Å, α = 62.26 °, β = 62.12 °, γ = 63.51 °
Li ×1 at 0.2334 0.6502 0.8692
Li ×1 at 0.8035 0.3244 0.1389
Li ×1 at 0.3254 0.1501 0.8382
Li ×1 at 0.1194 0.7857 0.3356
Li ×1 at 0.1567 0.1448 0.1889
Fe ×1 at 0.8588 0.8605 0.8443
Fe ×1 at 0.6434 0.6485 0.6462
Fe ×1 at 0.3616 0.3474 0.3423
Ni ×1 at 0.9956 0.0023 0.0019
Ni ×1 at 0.5108 0.5004 0.4939
P ×1 at 0.2505 0.9333 0.5368
P ×1 at 0.9480 0.5477 0.2478
P ×1 at 0.5668 0.2433 0.9511
P ×1 at 0.7372 0.0514 0.4668
P ×1 at 0.4394 0.7481 0.0372
P ×1 at 0.0524 0.4630 0.7430
O ×1 at 0.9017 0.5606 0.6461
O ×1 at 0.6188 0.9136 0.5627
O ×1 at 0.9645 0.7359 0.0749
O ×1 at 0.4520 0.6641 0.9028
O ×1 at 0.9659 0.3886 0.1952
O ×1 at 0.7478 0.5928 0.3986
O ×1 at 0.7541 0.0737 0.9458
O ×1 at 0.5947 0.3950 0.7488
O ×1 at 0.8144 0.0315 0.6090
O ×1 at 0.4030 0.7327 0.5810
O ×1 at 0.8907 0.0247 0.2782
O ×1 at 0.6220 0.7988 0.9690
O ×1 at 0.3924 0.1908 0.9993
O ×1 at 0.1058 0.9379 0.7387
O ×1 at 0.6056 0.2635 0.4139
O ×1 at 0.1753 0.9307 0.4080
O ×1 at 0.4140 0.6074 0.2450
O ×1 at 0.2550 0.9202 0.0431
O ×1 at 0.2620 0.4039 0.6056
O ×1 at 0.0473 0.6094 0.8094
O ×1 at 0.5505 0.3137 0.0996
O ×1 at 0.0209 0.2767 0.9050
O ×1 at 0.3249 0.1054 0.4483
O ×1 at 0.1136 0.5041 0.3130
Volume 425.7 Å³ per formula unit, formation energy -2.289 eV/atom

---

### TaSbO4
Space group Pnna (No. 52), 24 atoms in the conventional cell
Cell: a = 5.537 Å, b = 11.800 Å, c = 4.936 Å
Ta ×4 at 0.6290 0.7500 0.2500
Sb ×4 at 0.2500 0.5000 0.1979
O ×8 at 0.5805 0.5947 0.0816
O ×8 at 0.3509 0.6975 0.4917
Volume 80.6 Å³ per formula unit, formation energy -2.443 eV/atom